Mixtures of solids and their lowest-energy products at 0 K (computed, from a machine-learned potential)

SiI4 + TbI3: no products of lower energy found
XeF4 + 4 Cs -> Xe + 4 CsF   -20.30 ± 0.18 eV
UO3 + Rb -> RbUO3   -2.99 ± 0.1 eV
LiI + Rb -> Li + RbI   -0.64 ± 0.06 eV


Y2O3 + Hf: no products of lower energy found
GaCl3 + MoCl4: no products of lower energy found


SbF3 + Re: no products of lower energy found

ThF4 + Hf: no products of lower energy found

CsI + CeI3: no products of lower energy found

MnO + Os: no products of lower energy found

CF4 + U -> C + UF4
Formation energies (kcal/mol): CF4 -230; U 0; C 0; UF4 -459.
ΔE = 1×(0) + 1×(-459) − 1×(-230) − 1×(0) = -229 ± 3 kcal/mol

4 CoBr2 + 3 Nb -> 4 Co + Nb3Br8
Formation energies (kcal/mol): CoBr2 -48.44; Nb 0.00; Co 0.00; Nb3Br8 -275.24.
ΔE = 4×(0.00) + 1×(-275.24) − 4×(-48.44) − 3×(0.00) ≈ -81 ± 7 kcal/mol


3 FeSe + 2 Sc → 3 Fe + Sc2Se3
Formation energies (kJ/mol): FeSe −56.7; Sc 0.0; Fe 0.0; Sc2Se3 −950.3.
ΔE = 3×(0.0) + 1×(−950.3) − 3×(−56.7) − 2×(0.0) ≈ −780 ± 30 kJ/mol

LuF3 + AgF: no products of lower energy found

LuI3 + PmI3: no products of lower energy found

DyN + AcN: no products of lower energy found

Rb2S + SrS: no products of lower energy found

PuO2 + Ir: no products of lower energy found